Relaxed crystal structures (calculated, ±0.05 eV/atom)

### MnGe7N10
Space group Pc (No. 7), 36 atoms in the conventional cell
Cell: a = 6.965 Å, b = 7.232 Å, c = 10.179 Å, β = 104.78 °
Mn ×2 at 0.9871 0.9306 0.6960
Ge ×2 at 0.5421 0.9780 0.8213
Ge ×2 at 0.3391 0.0210 0.0177
Ge ×2 at 0.1125 0.3963 0.0725
Ge ×2 at 0.6630 0.3564 0.9944
Ge ×2 at 0.8443 0.6162 0.8116
Ge ×2 at 0.3026 0.6223 0.8815
Ge ×2 at 0.4889 0.3645 0.6858
N ×2 at 0.7589 0.8550 0.8038
N ×2 at 0.5532 0.1298 0.9704
N ×2 at 0.3037 0.8745 0.8584
N ×2 at 0.1316 0.1491 0.0424
N ×2 at 0.2955 0.5116 0.7211
N ×2 at 0.4378 0.1201 0.6702
N ×2 at 0.8868 0.3767 0.1355
N ×2 at 0.0800 0.5741 0.9391
N ×2 at 0.7076 0.4059 0.8265
N ×2 at 0.5076 0.5480 0.0209
Volume 247.9 Å³ per formula unit, formation energy −0.036 eV/atom

### NbRh2Cu
Space group P4/mmm (No. 123), 4 atoms in the conventional cell
Cell: a = 3.968 Å, c = 3.531 Å
Nb ×1 at 0.0000 0.0000 0.0000
Cu ×1 at 0.5000 0.5000 0.0000
Rh ×2 at 0.0000 0.5000 0.5000
Volume 55.6 Å³ per formula unit, formation energy −0.383 eV/atom

### Li4Fe2OF8
Space group Cc (No. 9), 60 atoms in the conventional cell
Cell: a = 8.614 Å, b = 5.006 Å, c = 13.696 Å, β = 90.06 °
Li ×4 at 0.3280 0.0004 0.6899
Li ×4 at 0.3367 0.0048 0.9862
Li ×4 at 0.6651 0.9843 0.8107
Li ×4 at 0.6720 0.0044 0.0146
Fe ×4 at 0.0093 0.0054 0.8513
Fe ×4 at 0.0082 0.0060 0.6498
O ×4 at 0.1349 0.1304 0.7504
F ×4 at 0.8406 0.8610 0.2488
F ×4 at 0.3410 0.3150 0.5871
F ×4 at 0.4872 0.1655 0.0822
F ×4 at 0.1744 0.1576 0.0810
F ×4 at 0.6636 0.3122 0.9202
F ×4 at 0.4919 0.1878 0.7523
F ×4 at 0.5101 0.1628 0.4185
F ×4 at 0.8296 0.1473 0.4142
Volume 147.7 Å³ per formula unit, formation energy −2.773 eV/atom

### Na6Ca3HfP4S2O24
Space group P1 (No. 1), 120 atoms in the conventional cell
Cell: a = 9.031 Å, b = 9.078 Å, c = 22.377 Å, α = 91.23 °, β = 90.08 °, γ = 119.65 °
Na: neighbours 5 to 8 O at 2.23–3.04 Å
Ca: neighbours 6 to 7 O at 2.23–3.12 Å
Hf: neighbours 6 O at 2.00–2.17 Å
P: neighbours 4 O at 1.50–1.59 Å
S: neighbours 4 O at 1.45–1.50 Å
O: neighbours 0 to 1 S at 1.45–1.50 Å, 0 to 2 Ca at 2.23–3.12 Å, 0 to 3 Na at 2.23–3.04 Å, 0 to 1 P at 1.50–1.59 Å, 0 to 1 Hf at 2.00–2.17 Å
Volume 531.2 Å³ per formula unit, formation energy −2.708 eV/atom

### PrMn2O5
Space group Pbam (No. 55), 32 atoms in the conventional cell
Cell: a = 7.498 Å, b = 8.621 Å, c = 5.692 Å
Pr ×4 at 0.3567 0.1733 0.0000
Mn ×4 at 0.0902 0.3519 0.5000
Mn ×4 at 0.5000 0.5000 0.2579
O ×8 at 0.9032 0.7939 0.2494
O ×4 at 0.3474 0.4374 0.5000
O ×4 at 0.0000 0.5000 0.2767
O ×4 at 0.1573 0.9488 0.0000
Volume 92.0 Å³ per formula unit, formation energy −2.637 eV/atom

### Na2In4Sn4Si3S9O48
Space group P1 (No. 1), 210 atoms in the conventional cell
Cell: a = 8.487 Å, b = 14.697 Å, c = 22.743 Å, α = 89.90 °, β = 89.85 °, γ = 90.00 °
Na: neighbours 6 to 7 O at 2.24–3.04 Å
In: neighbours 6 O at 1.96–2.29 Å
Si: neighbours 4 O at 1.57–1.66 Å
Sn: neighbours 6 O at 1.89–2.29 Å
S: neighbours 4 O at 1.44–1.50 Å
O: neighbours 0 to 1 Si at 1.57–1.66 Å, 0 to 1 In at 1.96–2.29 Å, 0 to 1 Na at 2.24–3.04 Å, 0 to 1 Sn at 1.89–2.29 Å, 0 to 1 S at 1.44–1.50 Å
Volume 945.6 Å³ per formula unit, formation energy −1.865 eV/atom